Crystal structure (computed, from a machine-learned potential, ±6 kJ/mol per atom)

ThFe4Al8
Space group I4/mmm (No. 139), 26 atoms in the conventional cell
Cell: a = 8.791 Å, c = 5.036 Å
Th ×2 at 0.0000 0.0000 0.0000
Al ×8 at 0.2760 0.5000 0.0000
Al ×8 at 0.8461 0.5000 0.5000
Fe ×8 at 0.7500 0.2500 0.2500
Volume 194.6 Å³ per formula unit, formation energy -475 kJ/mol

Crystal structures (±0.07 eV/atom)

### Ba16Ca2HC12N25O4
Space group R-3 (No. 148), 180 atoms in the conventional cell
Cell: a = 9.957 Å, c = 36.352 Å
Ba ×6 at 0.0000 0.0000 0.8492
Ba ×6 at 0.6667 0.3333 0.6852
Ba ×18 at 0.7698 0.8148 0.9544
Ba ×18 at 0.4230 0.1319 0.7841
Ca ×6 at 0.0000 0.0000 0.7490
H ×3 at 0.6667 0.3333 0.8333
C ×18 at 0.2660 0.3228 0.7967
C ×18 at 0.5920 0.9918 0.9621
N ×18 at 0.1008 0.8683 0.7871
N ×18 at 0.4393 0.5441 0.9556
N ×18 at 0.9110 0.6410 0.9666
N ×18 at 0.5889 0.9914 0.8054
N ×3 at 0.3333 0.6667 0.6667
O ×6 at 0.0000 0.0000 0.9142
O ×6 at 0.6667 0.3333 0.7533
Volume 1040.5 Å³ per formula unit, formation energy -1.134 eV/atom

---

### Sc3BSn
Space group Pm-3m (No. 221), 5 atoms in the conventional cell
Cell: a = 4.624 Å
Sc ×3 at 0.0000 0.5000 0.0000
Sn ×1 at 0.5000 0.5000 0.5000
B ×1 at 0.0000 0.0000 0.0000
Volume 98.9 Å³ per formula unit, formation energy -0.673 eV/atom

---

### PuOs2
Space group Fd-3m (No. 227), 24 atoms in the conventional cell, origin choice 2
Cell: a = 7.519 Å
Pu ×8 at 0.3750 0.8750 0.3750
Os ×16 at 0.0000 0.0000 0.5000
Volume 53.1 Å³ per formula unit, formation energy -0.111 eV/atom

---

### Sr3Al2Cl2O5
Space group P2_12_12_1 (No. 19), 48 atoms in the conventional cell
Cell: a = 9.368 Å, b = 9.378 Å, c = 9.383 Å
Sr ×4 at 0.7717 0.6620 0.0021
Sr ×4 at 0.1620 0.5149 0.2626
Sr ×4 at 0.9857 0.2481 0.8383
Al ×4 at 0.1574 0.8491 0.3514
Al ×4 at 0.3521 0.8456 0.6567
Cl ×4 at 0.0762 0.5448 0.9502
Cl ×4 at 0.4642 0.5677 0.0631
O ×4 at 0.2590 0.1058 0.0137
O ×4 at 0.7453 0.2289 0.7392
O ×4 at 0.8951 0.5066 0.2351
O ×4 at 0.0156 0.7321 0.3944
O ×4 at 0.2282 0.2466 0.7431
Volume 206.1 Å³ per formula unit, formation energy -3.318 eV/atom